# Crystal structure (calculated, ±0.03 eV/atom)

### Zn3CoFe8O16
Space group P-4m2 (No. 115), 28 atoms in the conventional cell
Cell: a = 5.938 Å, c = 8.397 Å
Zn ×1 at 0.5000 0.5000 0.5000
Zn ×2 at 0.0000 0.5000 0.7499
Fe ×4 at 0.0000 0.2500 0.3750
Fe ×4 at 0.5000 0.7500 0.8750
Co ×1 at 0.0000 0.0000 0.0000
O ×4 at 0.0000 0.7710 0.6146
O ×4 at 0.5000 0.2708 0.1145
O ×4 at 0.0000 0.7295 0.1351
O ×4 at 0.5000 0.2290 0.6356
Volume 296.0 Å³ per formula unit, formation energy -1.728 eV/atom